## Crystal structures of Co2NiGa (calculated, from a machine-learned potential, ±7 meV/atom)

1) P4/mmm, 45.5 Å³ per formula unit, energy above the lowest 99 meV/atom; a = 2.874 Å, c = 5.513 Å
   Ga (0.000, 0.000, 0.500): 8 Co at 2.48 Å, 2 Ni at 2.76 Å, 4 Ga at 2.87 Å
   Co (0.500, 0.500, 0.758): 4 Ni at 2.43 Å, 4 Ga at 2.48 Å, 6 Co at 2.66–2.87 Å
   Ni (0.000, 0.000, 0.000): 8 Co at 2.43 Å, 2 Ga at 2.76 Å, 4 Ni at 2.87 Å
2) I4/mmm, 45.7 Å³ per formula unit, energy above the lowest 5 meV/atom; a = 3.525 Å, c = 7.357 Å
   Ga (0.500, 0.500, 0.500): 4 Ni at 2.49 Å, 8 Co at 2.55 Å
   Co (0.000, 0.500, 0.250): 4 Co at 2.49 Å, 4 Ni at 2.55 Å, 4 Ga at 2.55 Å
   Ni (0.000, 0.000, 0.500): 4 Ga at 2.49 Å, 8 Co at 2.55 Å
3) P4/mmm, 45.8 Å³ per formula unit, energy above the lowest 0 meV/atom; a = 3.489 Å, c = 3.762 Å
   Ga (0.500, 0.500, 0.000): 4 Ni at 2.47 Å, 8 Co at 2.57 Å
   Co (0.500, 0.000, 0.500): 4 Co at 2.47 Å, 4 Ga at 2.57 Å, 4 Ni at 2.57 Å
   Ni (0.000, 0.000, 0.000): 4 Ga at 2.47 Å, 8 Co at 2.57 Å

## L4NiGa12 in Im-3m (No. 229): L = Dy, Ho, Er and Lu (±5 kJ/mol per atom)

| compound | a (Å) | volume per formula unit (Å³) | L–Ga distance (Å) | formation energy (kJ/mol) |
| --- | --- | --- | --- | --- |
| Dy4NiGa12 | 8.477 | 304.5 | 3.00 | -1085 |
| Ho4NiGa12 | 8.458 | 302.5 | 2.99 | -1082 |
| Er4NiGa12 | 8.435 | 300.1 | 2.98 | -1065 |
| Lu4NiGa12 | 8.387 | 294.9 | 2.97 | -955 |

## Mixtures of solids and their lowest-energy products at 0 K

Ga2O3 + 2 Tm = 2 Ga + Tm2O3   -8.31 ± 0.14 eV
Co2S3 + B2S3: no products of lower energy found

Ga2O3 + 2 Gd = 2 Ga + Gd2O3
Formation energies (kcal/mol): Ga2O3 -263; Gd 0; Ga 0; Gd2O3 -440.
ΔE = 2×(0) + 1×(-440) − 1×(-263) − 2×(0) = -177 ± 3 kcal/mol

CdO + CuO: no products of lower energy found

3 Ag2O + 2 La = 6 Ag + La2O3
Formation energies (kcal/mol): Ag2O -8.3; La 0.0; Ag 0.0; La2O3 -428.3.
ΔE = 6×(0.0) + 1×(-428.3) − 3×(-8.3) − 2×(0.0) ≈ -403 ± 5 kcal/mol

Cs2Se + BaSe: no products of lower energy found

MgBr2 + TlBr3: no products of lower energy found

Lu2O3 + Ce: no products of lower energy found

Ta2O5 + IrO2: no products of lower energy found

3 CdCl2 + 2 Pr = 3 Cd + 2 PrCl3
Formation energies (kcal/mol): CdCl2 -94.2; Pr 0.0; Cd 0.0; PrCl3 -248.9.
ΔE = 3×(0.0) + 2×(-248.9) − 3×(-94.2) − 2×(0.0) ≈ -215 ± 5 kcal/mol